Relaxed crystal structure (calculated, machine-learned potential, ±3 kJ/mol per atom)

### Ag4MgMo2Te8O24
Space group P1 (No. 1), 39 atoms in the conventional cell
Cell: a = 5.585 Å, b = 9.204 Å, c = 11.664 Å, α = 102.66 °, β = 91.60 °, γ = 107.66 °
Mg ×1 at 0.0325 0.5896 0.7809; neighbours 6 O at 2.05–2.46 Å
Ag ×1 at 0.9535 0.4307 0.2521; neighbours 5 O at 2.33–2.43 Å
Ag ×1 at 0.5039 0.5735 0.2280; neighbours 6 O at 2.39–2.66 Å
Ag ×1 at 0.0142 0.5009 0.4987; neighbours 4 O at 2.19–2.59 Å
Ag ×1 at 0.4789 0.4273 0.7829; neighbours 7 O at 2.33–2.74 Å
Te ×1 at 0.9944 0.6958 0.0656; neighbours 3 O at 1.87–1.94 Å
Te ×1 at 0.3542 0.2933 0.4148; neighbours 4 O at 1.88–2.13 Å
Te ×1 at 0.0016 0.3219 0.9506; neighbours 4 O at 1.88–2.43 Å
Te ×1 at 0.6812 0.7063 0.6010; neighbours 4 O at 1.88–2.41 Å
Te ×1 at 0.5754 0.8380 0.9150; neighbours 4 O at 1.85–2.38 Å
Te ×1 at 0.8393 0.1919 0.6024; neighbours 3 O at 1.86–1.90 Å
Te ×1 at 0.4148 0.1721 0.1012; neighbours 4 O at 1.85–2.28 Å
Te ×1 at 0.2013 0.8340 0.4207; neighbours 3 O at 1.83–1.96 Å
Mo ×1 at 0.1669 0.0098 0.7731; neighbours 6 O at 1.71–2.15 Å
Mo ×1 at 0.8408 0.0056 0.2490; neighbours 6 O at 1.71–2.11 Å
O ×1 at 0.8402 0.9824 0.8691; neighbours 1 Te at 1.85 Å, 1 Mo at 2.15 Å
O ×1 at 0.9099 0.0270 0.6487; neighbours 1 Te at 1.86 Å, 1 Mo at 2.08 Å
O ×1 at 0.1414 0.0272 0.1418; neighbours 1 Te at 1.85 Å, 1 Mo at 2.11 Å
O ×1 at 0.1080 0.9902 0.3732; neighbours 1 Te at 1.85 Å, 1 Mo at 2.11 Å
O ×1 at 0.7571 0.7830 0.1507; neighbours 1 Te at 1.94 Å, 1 Mo at 2.02 Å, 1 Ag at 2.39 Å
O ×1 at 0.0263 0.2327 0.3313; neighbours 1 Te at 1.91 Å, 1 Mo at 2.03 Å, 1 Ag at 2.35 Å
O ×1 at 0.2371 0.2297 0.8657; neighbours 1 Te at 1.95 Å, 1 Mo at 1.99 Å, 1 Ag at 2.33 Å
O ×1 at 0.9930 0.7801 0.7029; neighbours 1 Te at 1.93 Å, 1 Mo at 2.01 Å, 1 Mg at 2.21 Å
O ×1 at 0.8096 0.4939 0.0766; neighbours 2 Te at 1.87–2.43 Å, 2 Ag at 2.43–2.63 Å
O ×1 at 0.3791 0.5060 0.4335; neighbours 1 Te at 1.88 Å, 2 Ag at 2.19–2.66 Å
O ×1 at 0.1807 0.5212 0.9277; neighbours 1 Te at 1.88 Å, 1 Mg at 2.17 Å, 1 Ag at 2.60 Å
O ×1 at 0.7086 0.5119 0.6127; neighbours 1 Te at 1.88 Å, 2 Ag at 2.21–2.53 Å, 1 Mg at 2.46 Å
O ×1 at 0.3397 0.9587 0.9015; neighbours 1 Mo at 1.98 Å, 1 Te at 1.99 Å
O ×1 at 0.4037 0.0430 0.6833; neighbours 1 Mo at 1.71 Å
O ×1 at 0.6515 0.0562 0.1300; neighbours 1 Mo at 1.94 Å, 1 Te at 2.00 Å
O ×1 at 0.6158 0.9710 0.3454; neighbours 1 Mo at 1.71 Å
O ×1 at 0.8409 0.6784 0.9118; neighbours 2 Te at 1.92–2.38 Å, 1 Mg at 2.05 Å, 1 Ag at 2.68 Å
O ×1 at 0.1736 0.2986 0.5738; neighbours 2 Te at 1.90–2.13 Å, 2 Ag at 2.59–2.74 Å
O ×1 at 0.1791 0.3348 0.0949; neighbours 2 Te at 1.89–2.28 Å, 2 Ag at 2.41–2.54 Å
O ×1 at 0.8676 0.7174 0.4564; neighbours 2 Te at 1.96–2.01 Å, 1 Ag at 2.51 Å
O ×1 at 0.4298 0.6931 0.7659; neighbours 2 Te at 1.93–2.41 Å, 1 Mg at 2.16 Å, 1 Ag at 2.59 Å
O ×1 at 0.8657 0.3407 0.7422; neighbours 1 Te at 1.86 Å, 1 Mg at 2.13 Å, 1 Ag at 2.54 Å
O ×1 at 0.5125 0.3074 0.2585; neighbours 2 Te at 1.93–2.06 Å, 2 Ag at 2.39–2.56 Å
O ×1 at 0.1739 0.6962 0.2776; neighbours 1 Te at 1.83 Å, 2 Ag at 2.33–2.46 Å
Volume 554.5 Å³ per formula unit, formation energy -4609 kJ/mol